## Lowest-energy products of mixtures of solids, 0 K (calculated, from a machine-learned potential)

Bi2O3 + K2O -> 2 KBiO2   -2.19 ± 0.13 eV
9 MoCl4 + 12 Ga -> 10 GaCl3 + 3 MoCl2 + 2 Mo3Ga   -22.14 ± 0.8 eV
6 Np2S5 + 5 Re -> 4 Np3S5 + 5 ReS2   -7.53 ± 3 eV
ScCl3 + CeCl3: no products of lower energy found
PbS + Li2S: no products of lower energy found
3 V2O5 + 10 Pr -> 6 V + 5 Pr2O3   -44.36 ± 0.6 eV
PCl3 + Tm -> P + TmCl3   -7.08 ± 0.1 eV
2 P3N5 + 10 U -> P + 5 U2PN2   -33.40 ± 2 eV

---

Bi2O3 + SrO -> SrBi2O4   -16 ± 3 kcal/mol
MnS + Er2S3: no products of lower energy found